## Relaxed crystal structures (computed, machine-learned potential, ±0.05 eV per atom)

Cr3Mn3Ni16Si7
Space group R3m (No. 160), 87 atoms in the conventional cell
Cell: a = 7.818 Å, c = 19.149 Å
Mn ×9; neighbours 8 Ni at 2.61–2.79 Å, 4 Si at 2.83–2.87 Å, 2 Cr at 2.99 Å, 2 Mn at 3.06 Å
Cr ×9; neighbours 8 Ni at 2.63–2.85 Å, 4 Si at 2.80–2.85 Å, 2 Cr at 2.91 Å, 2 Mn at 2.99 Å
Si ×3; neighbours 8 Ni at 2.25 Å
Si ×9; neighbours 8 Ni at 2.24–2.45 Å, 2 Cr at 2.80 Å, 2 Mn at 2.87 Å
Si ×9; neighbours 8 Ni at 2.26–2.48 Å, 2 Mn at 2.83 Å, 2 Cr at 2.85 Å
Ni ×3; neighbours 3 Si at 2.27 Å, 6 Ni at 2.52–2.62 Å, 3 Mn at 2.62 Å
Ni ×9; neighbours 3 Si at 2.25 Å, 6 Ni at 2.49–2.62 Å, 1 Mn at 2.61 Å, 2 Cr at 2.63 Å
Ni ×3; neighbours 3 Si at 2.24 Å, 6 Ni at 2.49–2.57 Å, 3 Cr at 2.63 Å
Ni ×9; neighbours 3 Si at 2.26 Å, 6 Ni at 2.50–2.62 Å, 2 Mn at 2.61 Å, 1 Cr at 2.65 Å
Ni ×3; neighbours 4 Si at 2.25–2.48 Å, 6 Ni at 2.49–2.60 Å, 3 Mn at 2.76 Å
Ni ×9; neighbours 4 Si at 2.25–2.44 Å, 6 Ni at 2.51–2.60 Å, 1 Mn at 2.79 Å, 2 Cr at 2.83 Å
Ni ×3; neighbours 4 Si at 2.25–2.42 Å, 6 Ni at 2.52–2.60 Å, 3 Cr at 2.85 Å
Ni ×9; neighbours 4 Si at 2.25–2.47 Å, 6 Ni at 2.49–2.60 Å, 2 Mn at 2.78 Å, 1 Cr at 2.81 Å
Volume 337.8 Å³ per formula unit, formation energy −12.38 eV per formula unit

---

HgNBr3O
Space group Ama2 (No. 40), 24 atoms in the conventional cell
Cell: a = 8.521 Å, b = 15.474 Å, c = 4.862 Å
Hg ×4; neighbours 4 Br at 2.55–2.71 Å
Br ×4; neighbours 2 Hg at 2.71 Å
Br ×8; neighbours 1 Hg at 2.55 Å
N ×4; neighbours 1 O at 1.09 Å
O ×4; neighbours 1 N at 1.09 Å
Volume 160.3 Å³ per formula unit, formation energy −1.09 eV per formula unit

---

Ba2MgCu4PrO8
Space group P1 (No. 1), 16 atoms in the conventional cell
Cell: a = 3.795 Å, b = 4.092 Å, c = 14.776 Å, α = 89.01 °, β = 88.94 °, γ = 89.81 °
Ba ×1; neighbours 7 O at 2.59–2.85 Å
Ba ×1; neighbours 10 O at 2.78–3.32 Å
Pr ×1; neighbours 7 O at 2.32–3.16 Å
Mg ×1; neighbours 4 O at 1.97–2.09 Å
Cu ×1; neighbours 2 O at 1.79 Å
Cu ×1; neighbours 5 O at 1.97–2.13 Å
Cu ×1; neighbours 4 O at 1.86–2.06 Å
Cu ×1; neighbours 4 O at 1.85–2.05 Å
O ×1; neighbours 3 Cu at 1.88–2.06 Å, 2 Ba at 2.59 Å
O ×1; neighbours 3 Cu at 1.86–2.05 Å, 2 Ba at 2.80 Å
O ×1; neighbours 1 Cu at 1.80 Å, 1 Mg at 2.03 Å, 2 Pr at 2.36–2.51 Å
O ×1; neighbours 2 Cu at 2.04–2.07 Å, 2 Pr at 2.40 Å, 2 Ba at 2.94 Å
O ×1; neighbours 1 Cu at 1.79 Å, 2 Mg at 1.97–2.09 Å, 1 Ba at 2.65 Å, 1 Pr at 3.16 Å
O ×1; neighbours 2 Cu at 1.97 Å, 2 Pr at 2.32–2.35 Å, 2 Ba at 3.29–3.32 Å
O ×1; neighbours 1 Cu at 1.94 Å, 1 Mg at 1.99 Å, 4 Ba at 2.76–2.85 Å
O ×1; neighbours 2 Cu at 1.85–2.13 Å, 4 Ba at 2.78–2.80 Å
Volume 229.4 Å³ per formula unit, formation energy −31.92 eV per formula unit

---

TcO2
Space group P2_1/c (No. 14), 12 atoms in the conventional cell
Cell: a = 5.454 Å, b = 4.756 Å, c = 5.500 Å, β = 118.29 °
Tc ×4; neighbours 6 O at 1.94–2.01 Å, 1 Tc at 2.56 Å
O ×4; neighbours 3 Tc at 1.94–1.97 Å
O ×4; neighbours 3 Tc at 1.99–2.01 Å
Volume 31.4 Å³ per formula unit, formation energy −4.65 eV per formula unit

---

AgCd
Space group P-6m2 (No. 187), 2 atoms in the conventional cell
Cell: a = 2.993 Å, c = 4.703 Å
Cd ×1; neighbours 6 Ag at 2.92 Å, 6 Cd at 2.99 Å
Ag ×1; neighbours 6 Cd at 2.92 Å, 6 Ag at 2.99 Å
Volume 36.5 Å³ per formula unit, formation energy −0.13 eV per formula unit

---

TbAuGe
Space group P6_3mc (No. 186), 6 atoms in the conventional cell
Cell: a = 4.399 Å, c = 7.293 Å
Tb ×2; neighbours 6 Ge at 2.97–3.30 Å, 6 Au at 2.99–3.27 Å, 8 Tb at 3.65–4.40 Å
Ge ×2; neighbours 4 Au at 2.59–3.12 Å, 6 Tb at 2.97–3.30 Å
Au ×2; neighbours 4 Ge at 2.59–3.12 Å, 6 Tb at 2.99–3.27 Å
Volume 61.1 Å³ per formula unit, formation energy −2.69 eV per formula unit